## Solid-state reactions, energies at 0 K (computed)

3 CsI + NdBr3 → 3 CsBr + NdI3   0.96 ± 0.07 eV
2 NaBr + CaCl2 → 2 NaCl + CaBr2   0.14 ± 0.05 eV
3 BaS + 2 LuF3 → 3 BaF2 + Lu2S3   0.18 ± 0.3 eV
2 GaBr3 + Y2Se3 → Ga2Se3 + 2 YBr3   -2.28 ± 0.4 eV

* * *

2 CaS + ZrSe2 ⟶ 2 CaSe + ZrS2   -7 ± 20 kJ/mol
3 CdBr2 + Al2Se3 ⟶ 3 CdSe + 2 AlBr3   -6 ± 40 kJ/mol
Al2Se3 + 2 YI3 ⟶ 2 AlI3 + Y2Se3   106 ± 40 kJ/mol
2 BeI2 + ZrBr4 ⟶ 2 BeBr2 + ZrI4   -90 ± 8 kJ/mol
2 MgTe + ZrI4 ⟶ 2 MgI2 + ZrTe2   -119 ± 30 kJ/mol
ScN + LaBr3 ⟶ ScBr3 + LaN   314 ± 20 kJ/mol
2 Gd2Te3 + 3 HfBr4 ⟶ 4 GdBr3 + 3 HfTe2   -395 ± 70 kJ/mol
3 K2O + Lu2Te3 ⟶ 3 K2Te + Lu2O3   -1136 ± 40 kJ/mol

* * *

2 Cs2Se + ZrCl4 ⟶ 4 CsCl + ZrSe2   -480 ± 30 kJ/mol
3 BeSe + Gd2O3 ⟶ 3 BeO + Gd2Se3   -428 ± 30 kJ/mol
3 Cs2Se + 2 YI3 ⟶ 6 CsI + Y2Se3   -764 ± 50 kJ/mol
3 BeI2 + Y2Se3 ⟶ 3 BeSe + 2 YI3   -183 ± 40 kJ/mol
ZrS2 + HfTe2 ⟶ ZrTe2 + HfS2   -21 ± 17 kJ/mol
Ag2S + ZnTe ⟶ Ag2Te + ZnS   -88 ± 14 kJ/mol
2 GaF3 + Sc2O3 ⟶ Ga2O3 + 2 ScF3   -211 ± 20 kJ/mol
Rb2Se + BeI2 ⟶ 2 RbI + BeSe   -299 ± 17 kJ/mol